# Mixtures of solids and their lowest-energy products at 0 K (computed)

K2Te + Tb2Te3: no products of lower energy found

RhI3 + PmI3: no products of lower energy found

ThI4 + Hg: no products of lower energy found

* * *

2 CuTe + GeTe → Cu2GeTe3   -6 ± 4 kcal/mol
SrF2 + Y: no products of lower energy found
Yb2O3 + P2O5 → 2 YbPO4   -122 ± 5 kcal/mol
BiF3 + SiF4: no products of lower energy found

* * *

SnS + B2S3: no products of lower energy found

OsS2 + 4 Na -> Os + 2 Na2S
Formation energies (kcal/mol): OsS2 -33.2; Na 0.0; Os 0.0; Na2S -88.8.
ΔE = 1×(0.0) + 2×(-88.8) − 1×(-33.2) − 4×(0.0) ≈ -144 ± 6 kcal/mol

ZrO2 + 2 MoO3 -> ZrMo2O8
Formation energies (kcal/mol): ZrO2 -263; MoO3 -180; ZrMo2O8 -625.
ΔE = 1×(-625) − 1×(-263) − 2×(-180) = -2 ± 4 kcal/mol

HgCl2 + CCl3: no products of lower energy found

Al2Se3 + 2 Dy -> 2 Al + Dy2Se3
Formation energies (kcal/mol): Al2Se3 -121.5; Dy 0.0; Al 0.0; Dy2Se3 -250.3.
ΔE = 2×(0.0) + 1×(-250.3) − 1×(-121.5) − 2×(0.0) ≈ -129 ± 6 kcal/mol

BeTe + CrTe3: no products of lower energy found